Relaxed crystal structures (calculated, ±0.05 eV per atom)

### CdHPO3
Space group R-3 (No. 148), 108 atoms in the conventional cell
Cell: a = 13.471 Å, c = 8.344 Å
Cd ×18 at 0.9381 0.3823 0.2401; neighbours 6 O at 2.23–2.33 Å
P ×18 at 0.4985 0.8536 0.3798; neighbours 1 H at 1.40 Å, 3 O at 1.52 Å
H ×18 at 0.4450 0.7563 0.2831; neighbours 1 P at 1.40 Å
O ×18 at 0.8463 0.4805 0.2116; neighbours 1 P at 1.53 Å, 2 Cd at 2.23–2.32 Å
O ×18 at 0.6133 0.9344 0.3022; neighbours 1 P at 1.52 Å, 2 Cd at 2.27–2.31 Å
O ×18 at 0.4212 0.9064 0.3871; neighbours 1 P at 1.53 Å, 2 Cd at 2.31–2.33 Å
Volume 72.9 Å³ per formula unit, formation energy -10.60 eV per formula unit

---

### ScFeSi
Space group Pnma (No. 62), 12 atoms in the conventional cell
Cell: a = 6.498 Å, b = 4.004 Å, c = 6.847 Å
Sc ×4 at 0.0049 0.2500 0.6907; neighbours 6 Fe at 2.74–3.16 Å, 6 Si at 2.79–3.15 Å, 6 Sc at 3.29–4.00 Å
Fe ×4 at 0.1543 0.7500 0.9394; neighbours 4 Si at 2.34–2.44 Å, 6 Sc at 2.74–3.16 Å, 2 Fe at 2.95 Å
Si ×4 at 0.2944 0.7500 0.6092; neighbours 4 Fe at 2.34–2.44 Å, 6 Sc at 2.79–3.15 Å
Volume 44.5 Å³ per formula unit, formation energy -1.96 eV per formula unit


Relaxed crystal structures (±5 kJ/mol per atom)

### CdH3NO5
Space group Pbca (No. 61), 80 atoms in the conventional cell
Cell: a = 6.860 Å, b = 13.627 Å, c = 8.812 Å
Cd ×8 at 0.6787 0.7678 0.9870
H ×8 at 0.4073 0.9142 0.1040
H ×8 at 0.4283 0.8359 0.2342
H ×8 at 0.4644 0.6083 0.9437
N ×8 at 0.6483 0.5861 0.2413
O ×8 at 0.6212 0.5543 0.3727
O ×8 at 0.6222 0.5361 0.1276
O ×8 at 0.7064 0.6751 0.2288
O ×8 at 0.4209 0.8440 0.1205
O ×8 at 0.4410 0.6749 0.9116
Volume 103.0 Å³ per formula unit, formation energy -884 kJ/mol

---

### Fe11TiO16
Space group P1 (No. 1), 84 atoms in the conventional cell
Cell: a = 5.938 Å, b = 10.273 Å, c = 15.698 Å, α = 109.07 °, β = 100.90 °, γ = 90.01 °
Ti: neighbours 6 O at 1.92–2.06 Å
Fe: neighbours 4 to 6 O at 1.88–2.13 Å
O: neighbours 3 to 4 Fe at 1.88–2.13 Å, 0 to 1 Ti at 1.92–2.06 Å
Volume 295.6 Å³ per formula unit, formation energy -4867 kJ/mol

---

### Li9Co5Mn2O16
Space group P2/m (No. 10), 32 atoms in the conventional cell
Cell: a = 9.487 Å, b = 2.833 Å, c = 10.130 Å, β = 100.14 °
Li ×1 at 0.0000 0.5000 0.0000
Li ×1 at 0.0000 0.5000 0.5000
Li ×2 at 0.7306 0.0000 0.8609
Li ×2 at 0.7409 0.0000 0.3705
Li ×2 at 0.4923 0.5000 0.7622
Li ×1 at 0.5000 0.0000 0.0000
Mn ×2 at 0.0043 0.0000 0.2556
Co ×2 at 0.7314 0.5000 0.1048
Co ×2 at 0.7451 0.5000 0.6206
Co ×1 at 0.5000 0.0000 0.5000
O ×2 at 0.1246 0.5000 0.2077
O ×2 at 0.1018 0.5000 0.6859
O ×2 at 0.8909 0.0000 0.0884
O ×2 at 0.8649 0.0000 0.5727
O ×2 at 0.6356 0.5000 0.9384
O ×2 at 0.6191 0.5000 0.4539
O ×2 at 0.3710 0.0000 0.3320
O ×2 at 0.3637 0.0000 0.8097
Volume 268.0 Å³ per formula unit, formation energy -5706 kJ/mol

---

### CuH4BClO4
Space group P4/n (No. 85), 22 atoms in the conventional cell, origin choice 2
Cell: a = 6.132 Å, c = 5.580 Å
Cu ×2 at 0.7500 0.7500 0.3695
B ×2 at 0.7500 0.2500 0.5000
H ×8 at 0.9333 0.0952 0.2514
Cl ×2 at 0.7500 0.7500 0.8576
O ×8 at 0.0632 0.6946 0.3482
Volume 104.9 Å³ per formula unit, formation energy -1521 kJ/mol

---

### Mg6WGa
Space group Amm2 (No. 38), 16 atoms in the conventional cell
Cell: a = 4.829 Å, b = 6.065 Å, c = 10.559 Å
Mg ×4 at 0.5000 0.2524 0.0800
Mg ×2 at 0.5000 0.0000 0.3315
Mg ×4 at 0.0000 0.7385 0.4136
Mg ×2 at 0.0000 0.0000 0.1683
Ga ×2 at 0.0000 0.5000 0.1880
W ×2 at 0.5000 0.5000 0.3249
Volume 154.6 Å³ per formula unit, formation energy 186 kJ/mol

---

### Re5Fe2As12
Space group Pnnm (No. 58), 38 atoms in the conventional cell
Cell: a = 12.690 Å, b = 15.598 Å, c = 3.106 Å
Fe ×4 at 0.1252 0.3439 0.0000
Re ×4 at 0.3156 0.1034 0.0000
Re ×4 at 0.9159 0.2608 0.0000
Re ×2 at 0.5000 0.5000 0.0000
As ×4 at 0.9028 0.0972 0.0000
As ×4 at 0.5686 0.2623 0.0000
As ×4 at 0.6547 0.4057 0.0000
As ×4 at 0.9682 0.4216 0.0000
As ×4 at 0.7076 0.0601 0.0000
As ×4 at 0.7296 0.7411 0.0000
Volume 307.4 Å³ per formula unit, formation energy -321 kJ/mol

---

### Cu2Fe3P6TeO24
Space group P1 (No. 1), 36 atoms in the conventional cell
Cell: a = 8.428 Å, b = 8.484 Å, c = 8.536 Å, α = 91.21 °, β = 118.72 °, γ = 119.67 °
Fe ×1 at 0.7209 0.1384 0.8515
Fe ×1 at 0.2930 0.3554 0.6480
Fe ×1 at 0.7099 0.6403 0.3526
Cu ×1 at 0.0143 0.0455 0.1277
Cu ×1 at 0.9987 0.4985 0.4974
Te ×1 at 0.2787 0.8590 0.1326
P ×1 at 0.4986 0.2480 0.0349
P ×1 at 0.7998 0.5303 0.7448
P ×1 at 0.2124 0.9474 0.4668
P ×1 at 0.7920 0.0488 0.5294
P ×1 at 0.2106 0.4701 0.2612
P ×1 at 0.5053 0.7419 0.9571
O ×1 at 0.1850 0.1071 0.4901
O ×1 at 0.3606 0.2930 0.8769
O ×1 at 0.8014 0.0499 0.7088
O ×1 at 0.5845 0.4957 0.6915
O ×1 at 0.5653 0.0136 0.3587
O ×1 at 0.9642 0.2483 0.5449
O ×1 at 0.0341 0.2845 0.0923
O ×1 at 0.1716 0.4585 0.4191
O ×1 at 0.6155 0.1857 0.9927
O ×1 at 0.3293 0.5861 0.7641
O ×1 at 0.3145 0.0709 0.0511
O ×1 at 0.8341 0.3812 0.8094
O ×1 at 0.1865 0.6361 0.2011
O ×1 at 0.6794 0.9194 0.9530
O ×1 at 0.6591 0.4023 0.2297
O ×1 at 0.3600 0.7898 0.9899
O ×1 at 0.8409 0.5595 0.5868
O ×1 at 0.9825 0.7307 0.9180
O ×1 at 0.0269 0.7465 0.4325
O ×1 at 0.4292 0.9863 0.6126
O ×1 at 0.4351 0.5213 0.3290
O ×1 at 0.1827 0.9371 0.2622
O ×1 at 0.6139 0.6785 0.1114
O ×1 at 0.8095 0.8941 0.4702
Volume 437.4 Å³ per formula unit, formation energy -6892 kJ/mol

---

### CrH20N2O6F5
Space group P-3c1 (No. 165), 68 atoms in the conventional cell
Cell: a = 6.862 Å, c = 13.416 Å
Cr ×2 at 0.0000 0.0000 0.0000
H ×4 at 0.6667 0.3333 0.4026
H ×12 at 0.5132 0.3063 0.3000
H ×12 at 0.7644 0.5823 0.0602
H ×12 at 0.8925 0.7411 0.1534
N ×4 at 0.6667 0.3333 0.3258
O ×12 at 0.8228 0.7367 0.0873
F ×4 at 0.6667 0.3333 0.0289
F ×6 at 0.0000 0.7248 0.2500
Volume 273.2 Å³ per formula unit, formation energy -4181 kJ/mol


CdIn2Se2S2 polymorphs (±1.1 kcal/mol)

a) F-43m, 169.3 Å³ per formula unit, relative energy 0.0 kcal/mol; a = 11.063 Å
   Cd (0.000, 0.500, 0.500): 4 S at 2.59 Å
   Cd (0.250, 0.250, 0.250): 4 Se at 2.57 Å
   In (0.128, 0.872, 0.372): 3 S at 2.62 Å, 3 Se at 2.71 Å
   Se (0.384, 0.116, 0.116): 1 Cd at 2.57 Å, 3 In at 2.71 Å
   S (0.365, 0.635, 0.135): 1 Cd at 2.59 Å, 3 In at 2.62 Å

b) R3m, 175.8 Å³ per formula unit, relative energy 13.2 kcal/mol; a = 4.189 Å, c = 34.705 Å
   Cd (0.000, 0.000, 0.219): 3 S at 2.53 Å, 1 Se at 2.68 Å
   In (0.000, 0.000, 0.001): 6 Se at 2.77–2.80 Å
   In (0.667, 0.333, 0.119): 4 S at 2.44–2.73 Å, 1 Se at 2.68 Å
   Se (0.667, 0.333, 0.042): 4 In at 2.68–2.80 Å
   Se (0.000, 0.000, 0.296): 1 Cd at 2.68 Å, 3 In at 2.77 Å
   S (0.000, 0.000, 0.128): 3 In at 2.44 Å
   S (0.667, 0.333, 0.198): 3 Cd at 2.53 Å, 1 In at 2.73 Å


Relaxed crystal structure (±0.03 eV per atom)

CuCd2InTe4
Space group I-42m (No. 121), 16 atoms in the conventional cell
Cell: a = 6.312 Å, c = 12.721 Å
Cd ×4; neighbours 4 Te at 2.79 Å
In ×2; neighbours 4 Te at 2.79 Å
Cu ×2; neighbours 4 Te at 2.60 Å
Te ×8; neighbours 1 Cu at 2.60 Å, 1 In at 2.79 Å, 2 Cd at 2.79 Å
Volume 253.4 Å³ per formula unit, formation energy -3.57 eV per formula unit